Relaxed crystal structure (computed, ±5 kJ/mol per atom)

BeFe3
Space group Cmmm (No. 65), 8 atoms in the conventional cell
Cell: a = 2.973 Å, b = 3.834 Å, c = 7.430 Å
Be ×2 at 0.0000 0.0000 0.0000; neighbours 8 Fe at 2.27–2.57 Å
Fe ×4 at 0.5000 0.0000 0.7695; neighbours 4 Be at 2.27–2.57 Å, 11 Fe at 2.43–3.42 Å
Fe ×2 at 0.0000 0.0000 0.5000; neighbours 14 Fe at 2.43–2.97 Å
Volume 42.4 Å³ per formula unit, formation energy -6 kJ/mol


Relaxed crystal structures (±0.05 eV per atom)

Be2Fe
Space group P6_3/mmc (No. 194), 12 atoms in the conventional cell
Cell: a = 4.188 Å, c = 6.802 Å
Be ×2; neighbours 6 Be at 2.10 Å, 6 Fe at 2.45 Å
Be ×6; neighbours 6 Be at 2.05–2.14 Å, 6 Fe at 2.43–2.45 Å
Fe ×4; neighbours 12 Be at 2.43–2.45 Å, 4 Fe at 2.56 Å
Volume 25.8 Å³ per formula unit, formation energy -0.68 eV per formula unit

---

Be4FeGe
Space group F-43m (No. 216), 24 atoms in the conventional cell
Cell: a = 5.979 Å
Be ×16; neighbours 6 Be at 2.10–2.13 Å, 3 Fe at 2.48 Å, 3 Ge at 2.48 Å
Fe ×4; neighbours 12 Be at 2.48 Å, 4 Ge at 2.59 Å
Ge ×4; neighbours 12 Be at 2.48 Å, 4 Fe at 2.59 Å
Volume 53.4 Å³ per formula unit, formation energy -0.33 eV per formula unit

---

Be2MnFe2P4O22
Space group P1 (No. 1), 93 atoms in the conventional cell
Cell: a = 8.626 Å, b = 9.152 Å, c = 16.010 Å, α = 89.34 °, β = 88.95 °, γ = 65.64 °
Mn: neighbours 6 to 7 O at 1.99–2.67 Å
Be: neighbours 4 O at 1.54–1.78 Å
Fe: neighbours 5 O at 1.62–2.44 Å
P: neighbours 4 O at 1.47–1.71 Å
O: neighbours 0 to 2 P at 1.47–1.71 Å, 0 to 1 Mn at 1.99–2.67 Å, 0 to 1 Fe at 1.62–2.44 Å, 0 to 2 Be at 1.54–1.78 Å, 0 to 2 O at 1.20–1.47 Å
Volume 383.7 Å³ per formula unit, formation energy -54.86 eV per formula unit